Relaxed crystal structure (calculated, ±0.03 eV per atom)

Na3AgO2
Space group Ibam (No. 72), 24 atoms in the conventional cell
Cell: a = 5.427 Å, b = 10.833 Å, c = 5.881 Å
Na ×8 at 0.0000 0.2598 0.2500; neighbours 4 O at 2.35–2.38 Å
Na ×4 at 0.0000 0.0000 0.7500; neighbours 4 O at 2.41 Å
Ag ×4 at 0.5000 0.0000 0.5000; neighbours 2 O at 2.08 Å
O ×8 at 0.2731 0.3650 0.0000; neighbours 1 Ag at 2.08 Å, 6 Na at 2.35–2.41 Å
Volume 86.4 Å³ per formula unit, formation energy -7.19 eV per formula unit

Relaxed crystal structures (±0.05 eV per atom)

NaAgO
Space group I4/mmm (No. 139), 24 atoms in the conventional cell
Cell: a = 9.440 Å, c = 4.579 Å
Na ×8 at 0.6578 0.0000 0.0000; neighbours 4 O at 2.31–2.34 Å
Ag ×8 at 0.8438 0.1562 0.5000; neighbours 2 O at 2.06 Å
O ×8 at 0.3082 0.0000 0.5000; neighbours 2 Ag at 2.06 Å, 4 Na at 2.31–2.34 Å
Volume 51.0 Å³ per formula unit, formation energy -2.76 eV per formula unit

---

Na5AgTe2O28
Space group P1 (No. 1), 36 atoms in the conventional cell
Cell: a = 4.602 Å, b = 11.973 Å, c = 12.235 Å, α = 74.47 °, β = 85.00 °, γ = 79.38 °
Na ×1 at 0.6538 0.4701 0.4762; neighbours 5 O at 2.27–2.55 Å
Na ×1 at 0.6513 0.1336 0.6478; neighbours 6 O at 2.35–2.75 Å
Na ×1 at 0.3465 0.8621 0.3596; neighbours 6 O at 2.34–2.89 Å
Na ×1 at 0.8463 0.7633 0.6088; neighbours 7 O at 2.29–2.90 Å
Na ×1 at 0.1902 0.2265 0.4108; neighbours 8 O at 2.29–2.89 Å
Ag ×1 at 0.5294 0.9940 0.5014; neighbours 5 O at 2.16–2.73 Å
Te ×1 at 0.1869 0.9061 0.7741; neighbours 4 O at 1.83–2.08 Å
Te ×1 at 0.8269 0.1004 0.2340; neighbours 4 O at 1.83–2.07 Å
O ×1 at 0.6205 0.8747 0.8095; neighbours 1 O at 1.48 Å, 1 Te at 2.02 Å
O ×1 at 0.3920 0.1340 0.1999; neighbours 1 O at 1.48 Å, 1 Te at 2.03 Å
O ×1 at 0.8313 0.4995 0.8009; neighbours 1 O at 1.21 Å
O ×1 at 0.1633 0.4924 0.1918; neighbours 1 O at 1.21 Å
O ×1 at 0.9695 0.7791 0.1386; neighbours 1 O at 1.21 Å
O ×1 at 0.9838 0.2217 0.8613; neighbours 1 O at 1.20 Å
O ×1 at 0.7856 0.9193 0.7021; neighbours 1 O at 1.48 Å, 1 Te at 2.08 Å, 2 Na at 2.40–2.45 Å, 1 Ag at 2.68 Å
O ×1 at 0.2298 0.0831 0.3059; neighbours 1 O at 1.48 Å, 1 Te at 2.07 Å, 2 Na at 2.38–2.52 Å, 1 Ag at 2.73 Å
O ×1 at 0.1967 0.0565 0.6899; neighbours 1 Te at 1.83 Å, 2 Na at 2.40–2.56 Å
O ×1 at 0.8123 0.9502 0.3176; neighbours 1 Te at 1.83 Å, 2 Na at 2.52 Å, 1 Ag at 2.63 Å
O ×1 at 0.3284 0.8021 0.6709; neighbours 1 O at 1.48 Å, 1 Te at 1.99 Å, 2 Na at 2.44–2.57 Å
O ×1 at 0.6890 0.2031 0.3394; neighbours 1 O at 1.48 Å, 1 Te at 2.00 Å, 2 Na at 2.38–2.62 Å
O ×1 at 0.7270 0.6381 0.5134; neighbours 1 O at 1.34 Å, 2 Na at 2.27–2.29 Å
O ×1 at 0.2103 0.3978 0.4659; neighbours 1 O at 1.35 Å, 3 Na at 2.34–2.55 Å
O ×1 at 0.4378 0.6361 0.9709; neighbours 1 O at 1.21 Å
O ×1 at 0.5388 0.3579 0.0210; neighbours 1 O at 1.21 Å
O ×1 at 0.5828 0.0330 0.9856; neighbours 1 O at 1.21 Å
O ×1 at 0.3928 0.9752 0.0257; neighbours 1 O at 1.21 Å
O ×1 at 0.1865 0.7529 0.1945; neighbours 1 O at 1.21 Å, 1 Na at 2.89 Å
O ×1 at 0.7739 0.2479 0.8018; neighbours 1 O at 1.20 Å, 1 Na at 2.75 Å
O ×1 at 0.2381 0.8653 0.5538; neighbours 1 O at 1.48 Å, 1 Ag at 2.16 Å, 3 Na at 2.31–2.90 Å
O ×1 at 0.7770 0.1392 0.4564; neighbours 1 O at 1.48 Å, 1 Ag at 2.18 Å, 3 Na at 2.29–2.76 Å
O ×1 at 0.6014 0.6692 0.4122; neighbours 1 O at 1.34 Å, 2 Na at 2.28–2.34 Å
O ×1 at 0.3619 0.3243 0.5536; neighbours 1 O at 1.35 Å, 3 Na at 2.35–2.59 Å
O ×1 at 0.9850 0.5747 0.7773; neighbours 1 O at 1.21 Å, 1 Na at 2.64 Å
O ×1 at 0.9885 0.4260 0.2258; neighbours 1 O at 1.21 Å, 1 Na at 2.89 Å
O ×1 at 0.6655 0.6242 0.0179; neighbours 1 O at 1.21 Å
O ×1 at 0.2993 0.3666 0.9836; neighbours 1 O at 1.21 Å
Volume 638.0 Å³ per formula unit, formation energy -17.28 eV per formula unit

---

NaAg2Pb
Space group P4/mmm (No. 123), 4 atoms in the conventional cell
Cell: a = 4.543 Å, c = 4.029 Å
Na ×1 at 0.5000 0.5000 0.5000; neighbours 8 Ag at 3.04 Å, 4 Pb at 3.21 Å, 2 Na at 4.03 Å
Ag ×2 at 0.5000 0.0000 0.0000; neighbours 4 Na at 3.04 Å, 4 Pb at 3.04 Å, 4 Ag at 3.21 Å
Pb ×1 at 0.0000 0.0000 0.5000; neighbours 8 Ag at 3.04 Å, 4 Na at 3.21 Å
Volume 83.2 Å³ per formula unit, formation energy 0.10 eV per formula unit

---

NaPdAg2
Space group I4/mmm (No. 139), 8 atoms in the conventional cell
Cell: a = 4.099 Å, c = 8.049 Å
Na ×2 at 0.5000 0.5000 0.5000; neighbours 8 Ag at 2.87 Å, 4 Pd at 2.90 Å, 4 Na at 4.10 Å
Ag ×4 at 0.5000 0.0000 0.2500; neighbours 4 Na at 2.87 Å, 4 Pd at 2.87 Å, 4 Ag at 2.90 Å
Pd ×2 at 0.0000 0.0000 0.5000; neighbours 8 Ag at 2.87 Å, 4 Na at 2.90 Å
Volume 67.6 Å³ per formula unit, formation energy 0.00 eV per formula unit

---

NaPd2Ag
Space group I4/mmm (No. 139), 8 atoms in the conventional cell
Cell: a = 3.981 Å, c = 8.117 Å
Na ×2 at 0.5000 0.5000 0.5000; neighbours 4 Ag at 2.82 Å, 8 Pd at 2.84 Å, 4 Na at 3.98 Å
Ag ×2 at 0.0000 0.0000 0.5000; neighbours 4 Na at 2.82 Å, 8 Pd at 2.84 Å
Pd ×4 at 0.5000 0.0000 0.2500; neighbours 4 Pd at 2.82 Å, 4 Ag at 2.84 Å, 4 Na at 2.84 Å
Volume 64.3 Å³ per formula unit, formation energy 0.07 eV per formula unit

---

Na3AgS2
Space group Ibam (No. 72), 24 atoms in the conventional cell
Cell: a = 6.370 Å, b = 12.519 Å, c = 6.867 Å
Na ×4 at 0.5000 0.0000 0.2500; neighbours 4 S at 2.79 Å
Na ×8 at 0.5000 0.2661 0.7500; neighbours 4 S at 2.75–2.82 Å
Ag ×4 at 0.5000 0.5000 0.0000; neighbours 2 S at 2.38 Å
S ×8 at 0.7697 0.3685 0.0000; neighbours 1 Ag at 2.38 Å, 6 Na at 2.75–2.82 Å
Volume 136.9 Å³ per formula unit, formation energy -6.13 eV per formula unit